## Crystal structure (computed, from a machine-learned potential, ±0.03 eV per atom)

### Rb4MgSe4O14
Space group P1 (No. 1), 23 atoms in the conventional cell
Cell: a = 7.522 Å, b = 7.589 Å, c = 7.939 Å, α = 66.19 °, β = 86.61 °, γ = 83.98 °
Rb ×1 at 0.6647 0.3058 0.4812; neighbours 9 O at 2.84–3.47 Å
Rb ×1 at 0.7758 0.8189 0.8955; neighbours 9 O at 2.76–3.32 Å
Rb ×1 at 0.4224 0.7487 0.5169; neighbours 7 O at 2.76–3.40 Å
Rb ×1 at 0.1651 0.2600 0.9922; neighbours 11 O at 2.99–3.48 Å
Mg ×1 at 0.1178 0.5479 0.3282; neighbours 6 O at 1.99–2.31 Å
Se ×1 at 0.6534 0.2452 0.0578; neighbours 4 O at 1.60–1.89 Å
Se ×1 at 0.8764 0.8620 0.3453; neighbours 4 O at 1.61–1.72 Å
Se ×1 at 0.3290 0.7130 0.0187; neighbours 4 O at 1.62–1.66 Å
Se ×1 at 0.1518 0.1755 0.5786; neighbours 3 O at 1.65–1.73 Å
O ×1 at 0.5002 0.1697 0.2141; neighbours 1 Se at 1.61 Å, 3 Rb at 3.02–3.22 Å
O ×1 at 0.0929 0.8420 0.3540; neighbours 1 Se at 1.62 Å, 1 Mg at 2.31 Å, 2 Rb at 2.76–3.38 Å
O ×1 at 0.4202 0.5957 0.8985; neighbours 1 Se at 1.63 Å, 3 Rb at 2.77–3.31 Å
O ×1 at 0.9777 0.1282 0.7217; neighbours 1 Se at 1.65 Å, 3 Rb at 2.76–3.16 Å
O ×1 at 0.7730 0.4015 0.0720; neighbours 1 Se at 1.60 Å, 3 Rb at 2.90–3.15 Å
O ×1 at 0.7648 0.9179 0.4981; neighbours 1 Se at 1.61 Å, 3 Rb at 2.91–2.97 Å
O ×1 at 0.1119 0.6862 0.0442; neighbours 1 Se at 1.66 Å, 1 Mg at 2.07 Å, 2 Rb at 2.77–3.40 Å
O ×1 at 0.0603 0.2843 0.3643; neighbours 1 Se at 1.71 Å, 1 Mg at 1.99 Å, 2 Rb at 3.07 Å
O ×1 at 0.6133 0.2567 0.8582; neighbours 1 Se at 1.60 Å, 3 Rb at 2.87–3.48 Å
O ×1 at 0.8296 0.6580 0.3431; neighbours 1 Se at 1.63 Å, 1 Mg at 2.25 Å, 3 Rb at 2.84–3.40 Å
O ×1 at 0.3881 0.6060 0.2371; neighbours 1 Se at 1.66 Å, 1 Mg at 2.15 Å, 2 Rb at 2.87–3.03 Å
O ×1 at 0.2159 0.3857 0.5823; neighbours 1 Se at 1.73 Å, 1 Mg at 2.03 Å, 3 Rb at 3.01–3.47 Å
O ×1 at 0.8262 0.0304 0.1275; neighbours 2 Se at 1.72–1.89 Å, 2 Rb at 2.95–3.13 Å
O ×1 at 0.3780 0.9356 0.9289; neighbours 1 Se at 1.62 Å, 2 Rb at 2.99–3.06 Å
Volume 412.3 Å³ per formula unit, formation energy -34.06 eV per formula unit